# Relaxed crystal structures (computed, ±0.05 eV/atom)

LaPt3C
Space group Pm-3m (No. 221), 5 atoms in the conventional cell
Cell: a = 4.353 Å
La ×1 at 0.5000 0.5000 0.5000
Pt ×3 at 0.5000 0.0000 0.0000
C ×1 at 0.0000 0.0000 0.0000
Volume 82.5 Å³ per formula unit, formation energy −0.146 eV/atom
Same arrangement of atoms: ScRu3C, LuPd3B

---

CrMoSi
Space group Amm2 (No. 38), 24 atoms in the conventional cell
Cell: a = 7.593 Å, b = 4.815 Å, c = 8.481 Å
Cr ×4 at 0.2511 0.5000 0.4975
Cr ×4 at 0.5000 0.7581 0.4182
Si ×2 at 0.5000 0.0000 0.1739
Si ×4 at 0.0000 0.7461 0.0833
Si ×2 at 0.0000 0.5000 0.3289
Mo ×4 at 0.3057 0.5000 0.1673
Mo ×4 at 0.1749 0.0000 0.3321
Volume 38.8 Å³ per formula unit, formation energy −0.136 eV/atom

---

GdTa3O9
Space group Pnma (No. 62), 52 atoms in the conventional cell
Cell: a = 6.425 Å, b = 7.574 Å, c = 12.435 Å
Gd ×4 at 0.5559 0.7500 0.4693
Ta ×4 at 0.5000 0.5000 0.0000
Ta ×8 at 0.7038 0.5027 0.7132
O ×8 at 0.5136 0.5448 0.8427
O ×4 at 0.5708 0.2500 0.9726
O ×8 at 0.6059 0.5329 0.3327
O ×4 at 0.6621 0.7500 0.6697
O ×4 at 0.6992 0.2500 0.6940
O ×8 at 0.7063 0.4703 0.5373
Volume 151.3 Å³ per formula unit, formation energy −3.294 eV/atom

---

SrF2
Space group Fm-3m (No. 225), 12 atoms in the conventional cell
Cell: a = 5.764 Å
Sr ×4 at 0.5000 0.0000 0.0000
F ×8 at 0.7500 0.7500 0.7500
Volume 47.9 Å³ per formula unit, formation energy −4.256 eV/atom
Same arrangement of atoms: MgH2, CaF2, Ag2Se, ThO2

* * *

# Relaxed crystal structure (±0.05 eV per atom)

CaPd2
Space group I4/mmm (No. 139), 6 atoms in the conventional cell
Cell: a = 3.762 Å, c = 9.072 Å
Ca ×2 at 0.5000 0.5000 0.5000; neighbours 8 Pd at 2.95 Å, 4 Ca at 3.76 Å
Pd ×4 at 0.0000 0.5000 0.2500; neighbours 4 Pd at 2.66 Å, 4 Ca at 2.95 Å
Volume 64.2 Å³ per formula unit, formation energy -0.92 eV per formula unit